## Crystal structure (calculated, machine-learned potential, ±3 kJ/mol per atom)

### YN3O10
Space group P-1 (No. 2), 28 atoms in the conventional cell
Cell: a = 7.106 Å, b = 7.894 Å, c = 7.922 Å, α = 66.53 °, β = 66.16 °, γ = 67.92 °
Y ×2 at 0.5506 0.4395 0.2578; neighbours 9 O at 2.30–2.58 Å
N ×2 at 0.9403 0.1860 0.2691; neighbours 3 O at 1.20–1.28 Å
N ×2 at 0.5503 0.8040 0.2501; neighbours 3 O at 1.19–1.32 Å
N ×2 at 0.1439 0.6417 0.1887; neighbours 3 O at 1.19–1.31 Å
O ×2 at 0.2885 0.2272 0.4136; neighbours 1 Y at 2.58 Å
O ×2 at 0.7763 0.1367 0.2942; neighbours 1 N at 1.28 Å, 1 Y at 2.30 Å
O ×2 at 0.9091 0.3651 0.2406; neighbours 1 N at 1.28 Å, 1 Y at 2.35 Å
O ×2 at 0.1096 0.0737 0.2716; neighbours 1 N at 1.20 Å
O ×2 at 0.5343 0.6556 0.4049; neighbours 1 N at 1.32 Å, 2 Y at 2.35–2.37 Å
O ×2 at 0.5703 0.7680 0.1024; neighbours 1 N at 1.25 Å, 1 Y at 2.42 Å
O ×2 at 0.5482 0.9526 0.2570; neighbours 1 N at 1.19 Å
O ×2 at 0.3121 0.5608 0.0692; neighbours 1 N at 1.31 Å, 2 Y at 2.37–2.39 Å
O ×2 at 0.1707 0.6093 0.3468; neighbours 1 N at 1.25 Å, 1 Y at 2.46 Å
O ×2 at 0.9854 0.7359 0.1446; neighbours 1 N at 1.19 Å
Volume 180.2 Å³ per formula unit, formation energy −1004 kJ/mol